Crystal structures of K2Ca3Si3O10 (computed, machine-learned potential, ±3 kcal/mol)

1) P-1, 243.3 Å³ per formula unit, relative energy 0.0 kcal/mol
   K: 8 to 10 O at 2.62–3.45 Å
   Ca: 6 O at 2.27–2.59 Å
   Si: 4 O at 1.59–1.66 Å
   O: 1 to 2 Si at 1.59–1.66 Å, 0 to 3 Ca at 2.27–2.59 Å, 0 to 4 K at 2.62–3.45 Å

2) C2/c, 234.5 Å³ per formula unit, relative energy 0.7 kcal/mol
   K: 11 O at 2.69–3.51 Å
   Ca: 6 to 8 O at 2.25–2.98 Å
   Si: 4 O at 1.59–1.66 Å
   O: 1 to 2 Si at 1.59–1.66 Å, 1 to 3 Ca at 2.25–2.98 Å, 1 to 3 K at 2.69–3.51 Å

---

Crystal structures of K2CaNd4Nb2O12 (±7 meV/atom)

A) Cm, 317.6 Å³ per formula unit, energy above the lowest 131 meV/atom; a = 12.804 Å, b = 5.789 Å, c = 8.975 Å, β = 107.2 °
   K: 7 to 9 O at 2.59–3.50 Å
   Ca: 8 O at 2.19–2.65 Å
   Nd: 7 to 8 O at 2.22–2.89 Å
   Nb: 5 O at 1.83–2.09 Å
   O: 0 to 1 Nb at 1.83–2.09 Å, 1 to 4 Nd at 2.22–2.89 Å, 0 to 1 Ca at 2.19–2.65 Å, 0 to 3 K at 2.59–3.50 Å

B) P1, 313.9 Å³ per formula unit, energy above the lowest 34 meV/atom; a = 5.803 Å, b = 6.914 Å, c = 8.752 Å, α = 75.7 °, β = 86.0 °, γ = 67.3 °
   K: 9 to 10 O at 2.41–3.52 Å
   Ca: 6 O at 2.21–2.70 Å
   Nd: 7 to 8 O at 2.27–2.84 Å
   Nb: 5 O at 1.85–2.16 Å
   O: 0 to 1 Nb at 1.85–2.16 Å, 1 to 4 Nd at 2.27–2.84 Å, 0 to 3 K at 2.41–3.52 Å, 0 to 1 Ca at 2.21–2.70 Å

C) Cm, 308.4 Å³ per formula unit, energy above the lowest 68 meV/atom; a = 12.379 Å, b = 5.798 Å, c = 8.925 Å, β = 105.7 °
   K: 9 O at 2.53–3.48 Å
   Ca: 6 O at 2.30–2.41 Å
   Nd: 7 to 8 O at 2.33–2.76 Å
   Nb: 5 O at 1.82–2.06 Å
   O: 0 to 1 Nb at 1.82–2.06 Å, 1 to 4 Nd at 2.33–2.76 Å, 0 to 1 Ca at 2.30–2.41 Å, 0 to 3 K at 2.53–3.48 Å

D) C2/m, 324.0 Å³ per formula unit, energy above the lowest 0 meV/atom; a = 12.497 Å, b = 5.744 Å, c = 9.234 Å, β = 102.2 °
   K: 7 O at 2.49–3.01 Å
   Ca: 6 O at 2.19–2.33 Å
   Nd: 7 to 8 O at 2.26–3.23 Å
   Nb: 5 O at 1.90–2.14 Å
   O: 0 to 1 Nb at 1.90–2.14 Å, 1 to 4 Nd at 2.26–3.23 Å, 0 to 1 Ca at 2.19–2.33 Å, 0 to 3 K at 2.49–3.01 Å

---

Crystal structures of K2Cd2S3O12 (±12 kJ/mol)

a) P2_12_12_1, 261.3 Å³ per formula unit, relative energy 0.0 kJ/mol
   K: 11 to 12 O at 2.64–3.52 Å
   Cd: 6 O at 2.22–2.33 Å
   S: 4 O at 1.46–1.48 Å
   O: 1 S at 1.46–1.48 Å, 1 Cd at 2.22–2.33 Å, 1 to 3 K at 2.64–3.52 Å
b) P2_13, 267.9 Å³ per formula unit, relative energy 18.0 kJ/mol
   K: 9 to 12 O at 2.77–3.38 Å
   Cd: 6 O at 2.26 Å
   S: 4 O at 1.46 Å
   O: 1 S at 1.46 Å, 1 Cd at 2.26 Å, 1 to 2 K at 2.77–3.38 Å